Relaxed crystal structure (calculated, from a machine-learned potential, ±1.2 kcal/mol per atom)

Pd2AuBi
Space group I-4m2 (No. 119), 8 atoms in the conventional cell
Cell: a = 4.018 Å, c = 8.664 Å
Bi ×2 at 0.0000 0.5000 0.7500; neighbours 8 Pd at 2.84–2.95 Å, 4 Au at 2.95 Å
Pd ×2 at 0.5000 0.5000 0.0000; neighbours 4 Au at 2.84 Å, 4 Bi at 2.95 Å, 4 Pd at 2.95 Å
Pd ×2 at 0.5000 0.0000 0.7500; neighbours 4 Bi at 2.84 Å, 4 Au at 2.95 Å, 4 Pd at 2.95 Å
Au ×2 at 0.0000 0.0000 0.0000; neighbours 8 Pd at 2.84–2.95 Å, 4 Bi at 2.95 Å
Volume 69.9 Å³ per formula unit, formation energy -14 kcal/mol


Relaxed crystal structures (±0.05 eV per atom)

MgTi
Space group P-6m2 (No. 187), 8 atoms in the conventional cell
Cell: a = 6.127 Å, c = 4.813 Å
Mg ×3 at 0.6784 0.8392 0.5000
Mg ×1 at 0.3333 0.6667 0.0000
Ti ×1 at 0.6667 0.3333 0.5000
Ti ×3 at 0.3616 0.1808 0.0000
Volume 39.1 Å³ per formula unit, formation energy 0.40 eV per formula unit

CaCu3Ga2Ru2O12
Space group Pn-3 (No. 201), 40 atoms in the conventional cell, origin choice 2
Cell: a = 7.342 Å
Ca ×2 at 0.7500 0.7500 0.7500
Ga ×4 at 0.0000 0.5000 0.5000
Cu ×6 at 0.7500 0.7500 0.2500
Ru ×4 at 0.0000 0.5000 0.0000
O ×24 at 0.0557 0.7485 0.9266
Volume 197.9 Å³ per formula unit, formation energy -29.82 eV per formula unit
Same arrangement of atoms: CaCu3Ga2Nb2O12, CaCu3Fe2Sb2O12, CaCu3Cr2Sb2O12

CsCu3Er2S5
Space group Cmcm (No. 63), 44 atoms in the conventional cell
Cell: a = 3.939 Å, b = 13.957 Å, c = 16.512 Å
Cs ×4 at 0.5000 0.0648 0.7500
Er ×8 at 0.0000 0.3085 0.9067
Cu ×8 at 0.5000 0.4165 0.0380
Cu ×4 at 0.0000 0.1514 0.2500
S ×8 at 0.5000 0.1723 0.5683
S ×8 at 0.0000 0.0632 0.3893
S ×4 at 0.0000 0.2663 0.7500
Volume 226.9 Å³ per formula unit, formation energy -16.61 eV per formula unit

K2SmF5
Space group Pnma (No. 62), 32 atoms in the conventional cell
Cell: a = 10.711 Å, b = 7.412 Å, c = 6.562 Å
K ×8 at 0.1711 0.4965 0.5319
Sm ×4 at 0.4969 0.7500 0.5656
F ×4 at 0.1709 0.2500 0.8615
F ×4 at 0.1987 0.7500 0.8310
F ×8 at 0.4192 0.4669 0.6488
F ×4 at 0.0102 0.2500 0.4070
Volume 130.2 Å³ per formula unit, formation energy -29.62 eV per formula unit